# Relaxed crystal structures (calculated, ±0.03 eV/atom)

MgMo2O4
Space group Cm (No. 8), 84 atoms in the conventional cell
Cell: a = 10.714 Å, b = 5.897 Å, c = 15.208 Å, β = 91.32 °
Mg ×2; neighbours 4 O at 1.94 Å
Mg ×2; neighbours 6 O at 2.01–2.12 Å
Mg ×2; neighbours 6 O at 2.03–2.10 Å
Mg ×2; neighbours 6 O at 2.03–2.05 Å
Mg ×2; neighbours 6 O at 2.00–2.23 Å
Mg ×2; neighbours 6 O at 2.06–2.17 Å
Mo ×4; neighbours 6 O at 2.04–2.21 Å, 2 Mo at 2.47–2.54 Å
Mo ×2; neighbours 3 O at 1.92–2.03 Å, 1 Mo at 2.22 Å
Mo ×2; neighbours 6 O at 2.02–2.13 Å, 2 Mo at 2.47 Å
Mo ×4; neighbours 6 O at 2.07–2.21 Å, 1 Mo at 2.59 Å
Mo ×2; neighbours 3 O at 1.92–1.99 Å, 1 Mo at 2.23 Å
Mo ×4; neighbours 6 O at 2.02–2.23 Å, 1 Mo at 2.50 Å
Mo ×2; neighbours 4 O at 1.93–1.95 Å
Mo ×2; neighbours 3 O at 1.95 Å, 1 Mo at 2.22 Å
Mo ×2; neighbours 3 O at 1.96 Å, 1 Mo at 2.23 Å
O ×4; neighbours 2 Mg at 1.94–2.03 Å, 2 Mo at 2.04 Å
O ×2; neighbours 2 Mo at 2.04 Å, 1 Mg at 2.06 Å
O ×2; neighbours 1 Mg at 1.94 Å, 3 Mo at 2.02–2.05 Å
O ×4; neighbours 2 Mo at 1.92–2.13 Å, 2 Mg at 2.01–2.09 Å
O ×2; neighbours 3 Mo at 1.93–2.21 Å, 1 Mg at 2.12 Å
O ×2; neighbours 1 Mg at 2.00 Å, 2 Mo at 2.07 Å
O ×4; neighbours 2 Mo at 1.94–2.12 Å, 2 Mg at 2.08–2.10 Å
O ×2; neighbours 1 Mg at 2.03 Å, 2 Mo at 2.07 Å
O ×2; neighbours 3 Mo at 2.03–2.21 Å, 1 Mg at 2.03 Å
O ×4; neighbours 2 Mo at 1.92–2.11 Å, 2 Mg at 2.03–2.06 Å
O ×2; neighbours 3 Mo at 1.95–2.09 Å, 1 Mg at 2.05 Å
O ×4; neighbours 2 Mo at 1.95–2.12 Å, 2 Mg at 2.03–2.08 Å
O ×2; neighbours 2 Mg at 1.94–2.07 Å, 2 Mo at 2.15 Å
O ×2; neighbours 3 Mo at 1.95–2.11 Å, 1 Mg at 2.23 Å
O ×2; neighbours 3 Mo at 1.99–2.23 Å, 1 Mg at 2.04 Å
O ×2; neighbours 4 Mo at 1.97–2.13 Å
O ×4; neighbours 3 Mo at 1.96–2.15 Å, 1 Mg at 2.17 Å
O ×2; neighbours 2 Mo at 2.02 Å, 1 Mg at 2.10 Å
Volume 80.0 Å³ per formula unit, formation energy -1.987 eV/atom

---

MgMo2O6
Space group Amm2 (No. 38), 18 atoms in the conventional cell
Cell: a = 3.705 Å, b = 3.884 Å, c = 15.515 Å
Mg ×2; neighbours 5 O at 1.95–2.01 Å
Mo ×2; neighbours 5 O at 1.65–2.05 Å
Mo ×2; neighbours 5 O at 1.66–2.00 Å
O ×2; neighbours 2 Mg at 2.01 Å, 2 Mo at 2.04 Å
O ×2; neighbours 1 Mg at 1.95 Å, 2 Mo at 2.00 Å
O ×2; neighbours 2 Mg at 2.01 Å, 2 Mo at 2.05 Å
O ×2; neighbours 2 Mo at 1.93 Å
O ×2; neighbours 1 Mo at 1.65 Å
O ×2; neighbours 1 Mo at 1.66 Å
Volume 111.6 Å³ per formula unit, formation energy -2.062 eV/atom

---

Mg3MoO4
Space group Pm-3m (No. 221), 8 atoms in the conventional cell
Cell: a = 4.282 Å
Mg ×3; neighbours 6 O at 2.14 Å
Mo ×1; neighbours 6 O at 2.14 Å
O ×3; neighbours 2 Mo at 2.14 Å, 4 Mg at 2.14 Å
O ×1; neighbours 6 Mg at 2.14 Å
Volume 78.5 Å³ per formula unit, formation energy -2.318 eV/atom
Same arrangement of atoms: NaMg3O4, BaCa3O4, TaV3N4, KMg3O4

---

MgMoO9
Space group P-1 (No. 2), 22 atoms in the conventional cell
Cell: a = 5.824 Å, b = 5.925 Å, c = 10.852 Å, α = 81.27 °, β = 76.51 °, γ = 60.74 °
Mg ×1; neighbours 6 O at 1.84–2.45 Å
Mg ×1; neighbours 6 O at 2.08–2.12 Å
Mo ×2; neighbours 4 O at 1.74–1.84 Å
O ×2; neighbours 1 Mg at 1.84 Å, 1 Mo at 1.84 Å
O ×2; neighbours 1 Mo at 1.74 Å, 1 Mg at 2.09 Å
O ×2; neighbours 1 Mo at 1.75 Å, 1 Mg at 2.12 Å
O ×2; neighbours 1 O at 1.21 Å
O ×2; neighbours 1 O at 1.21 Å, 1 Mg at 2.31 Å
O ×2; neighbours 1 O at 1.20 Å, 1 Mg at 2.45 Å
O ×2; neighbours 1 Mo at 1.74 Å, 1 Mg at 2.08 Å
O ×2; neighbours 1 O at 1.21 Å
O ×2; neighbours 1 O at 1.21 Å
Volume 158.7 Å³ per formula unit, formation energy -1.206 eV/atom

---

MgMo4O8
Space group I4/m (No. 87), 26 atoms in the conventional cell
Cell: a = 9.750 Å, c = 2.892 Å
Mg ×2; neighbours 4 O at 2.01 Å
Mo ×8; neighbours 6 O at 2.01–2.09 Å, 4 Mo at 2.56–2.89 Å
O ×8; neighbours 3 Mo at 2.01 Å
O ×8; neighbours 1 Mg at 2.01 Å, 3 Mo at 2.08 Å
Volume 137.5 Å³ per formula unit, formation energy -2.045 eV/atom
Same arrangement of atoms: ZnMo4O8

---

MgPb2OsMoO6
Space group Immm (No. 71), 22 atoms in the conventional cell
Cell: a = 5.752 Å, b = 6.040 Å, c = 8.091 Å
Mg ×2; neighbours 4 O at 1.99 Å
Mo ×2; neighbours 6 O at 1.95–2.05 Å
Os ×2; neighbours 6 O at 2.10–2.13 Å
Pb ×4; neighbours 8 O at 2.60–3.07 Å, 1 Pb at 2.81 Å
O ×8; neighbours 1 Mg at 1.99 Å, 1 Mo at 2.05 Å, 1 Os at 2.13 Å, 2 Pb at 2.60 Å
O ×4; neighbours 1 Mo at 1.95 Å, 1 Os at 2.10 Å, 4 Pb at 2.96–3.07 Å
Volume 140.6 Å³ per formula unit, formation energy -1.099 eV/atom

---

MgPb2OsMoO6
Space group R3 (No. 146), 33 atoms in the conventional cell
Cell: a = 5.896 Å, c = 17.223 Å
Mg ×3; neighbours 3 O at 1.93 Å
Mo ×3; neighbours 3 O at 1.82 Å
Os ×3; neighbours 6 O at 1.96–2.06 Å
Pb ×3; neighbours 6 O at 2.33–3.08 Å
Pb ×3; neighbours 3 O at 2.56 Å
O ×9; neighbours 1 Mg at 1.93 Å, 1 Os at 2.06 Å, 2 Pb at 2.33–2.56 Å
O ×9; neighbours 1 Mo at 1.82 Å, 1 Os at 1.96 Å, 1 Pb at 3.08 Å
Volume 172.8 Å³ per formula unit, formation energy -1.220 eV/atom

---

MgPb2OsMoO6
Space group P1 (No. 1), 11 atoms in the conventional cell
Cell: a = 5.503 Å, b = 6.006 Å, c = 6.037 Å, α = 85.80 °, β = 63.77 °, γ = 63.27 °
Mg ×1; neighbours 3 O at 1.92–1.98 Å
Mo ×1; neighbours 6 O at 1.90–2.06 Å
Os ×1; neighbours 3 O at 1.83–1.97 Å
Pb ×1; neighbours 6 O at 2.36–3.04 Å
Pb ×1; neighbours 6 O at 2.32–3.02 Å
O ×1; neighbours 1 Mo at 1.92 Å, 1 Os at 1.96 Å, 2 Pb at 2.62–2.78 Å
O ×1; neighbours 1 Mg at 1.98 Å, 1 Mo at 2.06 Å, 2 Pb at 2.32–2.41 Å
O ×1; neighbours 1 Mo at 1.90 Å, 1 Mg at 1.92 Å, 2 Pb at 2.96–3.02 Å
O ×1; neighbours 1 Os at 1.83 Å, 1 Mo at 1.92 Å, 2 Pb at 2.97–3.04 Å
O ×1; neighbours 1 Mo at 1.95 Å, 1 Os at 1.97 Å, 2 Pb at 2.50–2.81 Å
O ×1; neighbours 1 Mg at 1.97 Å, 1 Mo at 2.06 Å, 2 Pb at 2.33–2.36 Å
Volume 157.9 Å³ per formula unit, formation energy -1.296 eV/atom

# Relaxed crystal structure (±3 kJ/mol per atom)

MgMo2P2O10
Space group P-1 (No. 2), 15 atoms in the conventional cell
Cell: a = 4.122 Å, b = 6.516 Å, c = 6.603 Å, α = 89.06 °, β = 85.97 °, γ = 87.17 °
Mg ×1 at 0.5000 0.5000 0.5000; neighbours 6 O at 2.00–2.17 Å
Mo ×2 at 0.8462 0.7566 0.7564; neighbours 6 O at 1.83–2.35 Å
P ×2 at 0.0122 0.7517 0.2467; neighbours 4 O at 1.50–1.55 Å
O ×2 at 0.8150 0.7520 0.0635; neighbours 1 P at 1.50 Å, 1 Mo at 2.02 Å
O ×2 at 0.7871 0.0600 0.7427; neighbours 1 P at 1.52 Å, 1 Mo at 1.98 Å
O ×2 at 0.7581 0.4434 0.7468; neighbours 1 P at 1.55 Å, 1 Mg at 2.03 Å, 1 Mo at 2.09 Å
O ×2 at 0.7838 0.7373 0.4416; neighbours 1 P at 1.54 Å, 1 Mg at 2.00 Å, 1 Mo at 2.12 Å
O ×2 at 0.7117 0.2807 0.2790; neighbours 2 Mo at 1.83–2.35 Å, 1 Mg at 2.17 Å
Volume 176.7 Å³ per formula unit, formation energy -3287 kJ/mol